## Relaxed crystal structures (computed, ±0.05 eV/atom)

### Sr3Er2Ge3O12
Space group Ia-3d (No. 230), 160 atoms in the conventional cell
Cell: a = 13.024 Å
Sr ×24; neighbours 8 O at 2.54–2.67 Å
Er ×16; neighbours 6 O at 2.23 Å
Ge ×24; neighbours 4 O at 1.77 Å
O ×96; neighbours 1 Ge at 1.77 Å, 1 Er at 2.23 Å, 2 Sr at 2.54–2.67 Å
Volume 276.2 Å³ per formula unit, formation energy -3.054 eV/atom

### Er4Os7Ge6
Space group Im-3m (No. 229), 34 atoms in the conventional cell
Cell: a = 8.269 Å
Er ×8; neighbours 8 Os at 2.92–3.58 Å, 6 Ge at 2.96 Å, 6 Er at 4.13 Å
Ge ×12; neighbours 5 Os at 2.56–2.60 Å, 4 Er at 2.96 Å
Os ×12; neighbours 4 Ge at 2.60 Å, 4 Os at 2.92 Å, 4 Er at 2.92 Å
Os ×2; neighbours 6 Ge at 2.56 Å, 8 Er at 3.58 Å
Volume 282.8 Å³ per formula unit, formation energy -0.486 eV/atom

### Er3Os4Ge13
Space group Pm-3n (No. 223), 40 atoms in the conventional cell
Cell: a = 8.945 Å
Er ×6 at 0.5000 0.0000 0.2500; neighbours 12 Ge at 3.15–3.21 Å, 4 Os at 3.16 Å, 2 Er at 4.47 Å
Ge ×2 at 0.0000 0.0000 0.0000
Ge ×24 at 0.2981 0.8560 0.0000; neighbours 2 Os at 2.47 Å, 1 Ge at 2.58 Å, 3 Er at 3.15–3.21 Å
Os ×8 at 0.2500 0.7500 0.2500; neighbours 6 Ge at 2.47 Å, 3 Er at 3.16 Å
Volume 357.9 Å³ per formula unit, formation energy -0.360 eV/atom
Same arrangement of atoms: Ce3Ru4Ge13, Er3Co4Ge13, Lu3Ru4Ge13, Er3Ir4Si13

---

### ErPd2Ge
Space group Pnma (No. 62), 16 atoms in the conventional cell
Cell: a = 7.310 Å, b = 7.000 Å, c = 5.479 Å
Er ×4 at 0.5313 0.7500 0.1445; neighbours 5 Ge at 2.95–3.74 Å, 10 Pd at 2.99–3.52 Å, 4 Er at 3.83–3.87 Å
Ge ×4 at 0.8812 0.7500 0.8553; neighbours 6 Pd at 2.49–2.62 Å, 5 Er at 2.95–3.74 Å
Pd ×8 at 0.1813 0.9489 0.9111; neighbours 3 Ge at 2.49–2.62 Å, 4 Pd at 2.78–3.00 Å, 5 Er at 2.99–3.52 Å
Volume 70.1 Å³ per formula unit, formation energy -0.989 eV/atom

---

### ErPdGe
Space group C2/m (No. 12), 12 atoms in the conventional cell
Cell: a = 10.262 Å, b = 4.287 Å, c = 6.877 Å, β = 131.99 °
Er ×4 at 0.0475 0.5000 0.2878; neighbours 6 Ge at 3.00–3.22 Å, 6 Pd at 3.00–3.16 Å, 6 Er at 3.38–4.29 Å
Ge ×4 at 0.1590 0.0000 0.7158; neighbours 3 Pd at 2.48–2.69 Å, 1 Ge at 2.55 Å, 6 Er at 3.00–3.22 Å
Pd ×4 at 0.3228 0.5000 0.8748; neighbours 3 Ge at 2.48–2.69 Å, 1 Pd at 2.80 Å, 6 Er at 3.00–3.16 Å
Volume 56.2 Å³ per formula unit, formation energy -1.000 eV/atom

---

### ErPtGe2
Space group Immm (No. 71), 32 atoms in the conventional cell
Cell: a = 4.249 Å, b = 8.622 Å, c = 16.261 Å
Er ×4 at 0.5000 0.5000 0.7007; neighbours 9 Ge at 2.95–3.67 Å, 6 Pt at 3.15–3.27 Å, 4 Er at 3.88–4.25 Å
Er ×4 at 0.5000 0.2574 0.5000; neighbours 4 Pt at 3.20 Å, 10 Ge at 3.21–3.41 Å, 6 Er at 3.88–4.44 Å
Ge ×8 at 0.5000 0.8500 0.7017; neighbours 3 Pt at 2.45–2.60 Å, 1 Ge at 2.59 Å, 4 Er at 2.95–3.41 Å
Ge ×4 at 0.0000 0.5000 0.5738; neighbours 1 Ge at 2.40 Å, 2 Pt at 2.47 Å, 6 Er at 2.96–3.21 Å
Ge ×4 at 0.5000 0.5000 0.9267; neighbours 1 Ge at 2.38 Å, 2 Pt at 2.46 Å, 5 Er at 3.30–3.67 Å
Pt ×8 at 0.5000 0.2511 0.8525; neighbours 5 Ge at 2.45–2.60 Å, 5 Er at 3.15–3.27 Å
Volume 74.5 Å³ per formula unit, formation energy -0.916 eV/atom

---

### Er4Rh7Ge6
Space group Im-3m (No. 229), 34 atoms in the conventional cell
Cell: a = 8.260 Å
Er ×8 at 0.2500 0.2500 0.7500; neighbours 8 Rh at 2.92–3.58 Å, 6 Ge at 2.98 Å, 6 Er at 4.13 Å
Ge ×12 at 0.0000 0.0000 0.6804; neighbours 5 Rh at 2.55–2.64 Å, 4 Er at 2.98 Å
Rh ×12 at 0.5000 0.0000 0.7500; neighbours 4 Ge at 2.55 Å, 4 Rh at 2.92 Å, 4 Er at 2.92 Å
Rh ×2 at 0.0000 0.0000 0.0000; neighbours 6 Ge at 2.64 Å, 8 Er at 3.58 Å
Volume 281.8 Å³ per formula unit, formation energy -1.028 eV/atom
Same arrangement of atoms: Tm4Ir7Ge6, Sc4Rh7Ge6, Lu4Ru7Ge6, U4Ru7As6

---

### Er2Rh3Ge
Space group R-3m (No. 166), 18 atoms in the conventional cell
Cell: a = 5.502 Å, c = 11.718 Å
Er ×6 at 0.0000 0.0000 0.3707; neighbours 9 Rh at 2.87–3.14 Å, 4 Er at 3.03–3.30 Å, 3 Ge at 3.21 Å
Ge ×3 at 0.3333 0.6667 0.6667; neighbours 6 Rh at 2.52 Å, 6 Er at 3.21 Å
Rh ×9 at 0.5000 0.0000 0.5000; neighbours 2 Ge at 2.52 Å, 4 Rh at 2.75 Å, 6 Er at 2.87–3.14 Å
Volume 102.4 Å³ per formula unit, formation energy -0.948 eV/atom
Same arrangement of atoms: Y2Rh3Ge, Zr2VCo3, Y2Co3Al, Y2Co3Si

---

### ErRuGe
Space group Pnma (No. 62), 12 atoms in the conventional cell
Cell: a = 6.929 Å, b = 4.339 Å, c = 7.185 Å
Er ×4 at 0.9894 0.7500 0.1913; neighbours 6 Ru at 2.91–3.41 Å, 6 Ge at 3.00–3.27 Å, 6 Er at 3.50–4.34 Å
Ge ×4 at 0.2960 0.7500 0.8930; neighbours 4 Ru at 2.51–2.56 Å, 6 Er at 3.00–3.27 Å
Ru ×4 at 0.3441 0.2500 0.0632; neighbours 4 Ge at 2.51–2.56 Å, 6 Er at 2.91–3.41 Å, 2 Ru at 3.19 Å
Volume 54.0 Å³ per formula unit, formation energy -0.788 eV/atom

---

### Er3Ru2Ge3
Space group Cmcm (No. 63), 32 atoms in the conventional cell
Cell: a = 4.207 Å, b = 10.624 Å, c = 13.748 Å
Er ×8 at 0.5000 0.0781 0.8868; neighbours 7 Ge at 2.96–3.41 Å, 4 Ru at 3.05–3.13 Å, 7 Er at 3.49–4.21 Å
Er ×4 at 0.5000 0.3549 0.7500; neighbours 5 Ge at 2.89–3.27 Å, 4 Ru at 3.20 Å, 8 Er at 3.49–4.21 Å
Ge ×8 at 0.5000 0.3854 0.9591; neighbours 3 Ru at 2.42–2.49 Å, 1 Ge at 2.68 Å, 6 Er at 2.89–3.41 Å
Ge ×4 at 0.0000 0.1631 0.7500; neighbours 2 Ru at 2.65 Å, 7 Er at 2.93–3.27 Å
Ru ×8 at 0.5000 0.2141 0.4174; neighbours 4 Ge at 2.42–2.65 Å, 6 Er at 3.05–3.20 Å, 2 Ru at 3.19 Å
Volume 153.6 Å³ per formula unit, formation energy -0.857 eV/atom